# Relaxed crystal structures (computed, machine-learned potential, ±1.5 kcal/mol per atom)

ThAu2Ga
Space group Fm-3m (No. 225), 16 atoms in the conventional cell
Cell: a = 6.951 Å
Th ×4 at 0.5000 0.5000 0.0000
Ga ×4 at 0.0000 0.5000 0.0000
Au ×8 at 0.2500 0.7500 0.2500
Volume 84.0 Å³ per formula unit, formation energy -51 kcal/mol
Same arrangement of atoms: AcAu2Zn, Mg2PrAg, SmAu2In

LiMg14B
Space group P-6m2 (No. 187), 16 atoms in the conventional cell
Cell: a = 6.248 Å, c = 9.950 Å
Li ×1 at 0.6667 0.3333 0.0000
Mg ×3 at 0.6714 0.8357 0.0000
Mg ×3 at 0.6590 0.8295 0.5000
Mg ×6 at 0.8274 0.1726 0.2641
Mg ×2 at 0.3333 0.6667 0.2466
B ×1 at 0.6667 0.3333 0.5000
Volume 336.4 Å³ per formula unit, formation energy 61 kcal/mol

YFe8Al4
Space group I4/mmm (No. 139), 26 atoms in the conventional cell
Cell: a = 8.508 Å, c = 4.950 Å
Y ×2 at 0.5000 0.5000 0.5000
Al ×8 at 0.0000 0.3456 0.0000
Fe ×8 at 0.2500 0.2500 0.2500
Fe ×8 at 0.0000 0.7732 0.5000
Volume 179.2 Å³ per formula unit, formation energy -56 kcal/mol
Same arrangement of atoms: ErFe8Al4, TbFe8Al4, TbCo8Ga4

Pr3Ir4Sn13
Space group Pm-3n (No. 223), 40 atoms in the conventional cell
Cell: a = 9.659 Å
Pr ×6 at 0.0000 0.5000 0.2500
Sn ×2 at 0.0000 0.0000 0.0000
Sn ×24 at 0.1518 0.6930 0.0000
Ir ×8 at 0.2500 0.7500 0.2500
Volume 450.6 Å³ per formula unit, formation energy -286 kcal/mol
Same arrangement of atoms: Th3Os4Sn13, Ce3Rh4Pb13, Ce3Rh4Sn13, Sm3Ir4Sn13